# Crystal structures (calculated, from a machine-learned potential, ±0.05 eV per atom)

### RhReN5Br6Cl
Space group P1 (No. 1), 56 atoms in the conventional cell
Cell: a = 8.605 Å, b = 11.436 Å, c = 16.134 Å, α = 71.23 °, β = 80.27 °, γ = 85.92 °
Re ×1 at 0.4193 0.9714 0.3129
Re ×1 at 0.5948 0.0744 0.6482
Re ×1 at 0.0095 0.5155 0.2358
Re ×1 at 0.8993 0.5295 0.7605
Rh ×1 at 0.6851 0.8612 0.9086
Rh ×1 at 0.1906 0.1447 0.0897
Rh ×1 at 0.5065 0.4750 0.4066
Rh ×1 at 0.5637 0.5653 0.6515
Br ×1 at 0.4234 0.8906 0.4702
Br ×1 at 0.6249 0.1238 0.4921
Br ×1 at 0.7057 0.9423 0.2764
Br ×1 at 0.4012 0.2415 0.6467
Br ×1 at 0.3849 0.7380 0.3184
Br ×1 at 0.8036 0.2050 0.6516
Br ×1 at 0.1288 0.9843 0.3259
Br ×1 at 0.7892 0.9043 0.6657
Br ×1 at 0.4364 0.1855 0.3006
Br ×1 at 0.3907 0.9222 0.6896
Br ×1 at 0.4214 0.0136 0.1450
Br ×1 at 0.5435 0.0418 0.8238
Br ×1 at 0.9316 0.3433 0.3575
Br ×1 at 0.0854 0.6900 0.7364
Br ×1 at 0.9881 0.6598 0.3150
Br ×1 at 0.0674 0.4319 0.6655
Br ×1 at 0.2803 0.5291 0.1865
Br ×1 at 0.6858 0.3560 0.8145
Br ×1 at 0.0054 0.3665 0.1372
Br ×1 at 0.7508 0.6064 0.8906
Br ×1 at 0.8317 0.6292 0.1432
Br ×1 at 0.9863 0.3796 0.8999
Br ×1 at 0.3125 0.5644 0.9337
Br ×1 at 0.5896 0.3159 0.0609
N ×1 at 0.8616 0.8927 0.9149
N ×1 at 0.0320 0.0746 0.0952
N ×1 at 0.1303 0.0932 0.8181
N ×1 at 0.1827 0.8732 0.9854
N ×1 at 0.1210 0.6260 0.9567
N ×1 at 0.6500 0.4096 0.1178
N ×1 at 0.6435 0.7546 0.8412
N ×1 at 0.1937 0.2781 0.1410
N ×1 at 0.0111 0.1333 0.8263
N ×1 at 0.1462 0.8325 0.0572
N ×1 at 0.5867 0.4549 0.3099
N ×1 at 0.7637 0.5973 0.6928
N ×1 at 0.1867 0.1133 0.5241
N ×1 at 0.9523 0.7459 0.5125
N ×1 at 0.6474 0.4290 0.4878
N ×1 at 0.4092 0.6515 0.6340
N ×1 at 0.5185 0.6429 0.3973
N ×1 at 0.5270 0.4091 0.7477
N ×1 at 0.0715 0.1094 0.5044
N ×1 at 0.0790 0.7235 0.5099
Cl ×1 at 0.5343 0.7616 0.0417
Cl ×1 at 0.3411 0.2216 0.9527
Cl ×1 at 0.2452 0.4355 0.4467
Cl ×1 at 0.7276 0.5346 0.5237
Volume 370.4 Å³ per formula unit, formation energy 7.62 eV per formula unit

### Ag5Te2Cl
Space group P2_1/c (No. 14), 128 atoms in the conventional cell
Cell: a = 19.195 Å, b = 7.623 Å, c = 19.382 Å, β = 90.78 °
Ag ×4 at 0.3691 0.9881 0.2387
Ag ×4 at 0.4879 0.8733 0.5867
Ag ×4 at 0.7010 0.2383 0.0895
Ag ×4 at 0.4304 0.8957 0.9977
Ag ×4 at 0.9376 0.1397 0.1817
Ag ×4 at 0.2167 0.2133 0.5758
Ag ×4 at 0.3335 0.0461 0.0951
Ag ×4 at 0.3324 0.8860 0.7382
Ag ×4 at 0.8859 0.0071 0.7390
Ag ×4 at 0.5677 0.6405 0.8137
Ag ×4 at 0.7561 0.9072 0.6704
Ag ×4 at 0.8074 0.4270 0.0255
Ag ×4 at 0.9905 0.0191 0.6310
Ag ×4 at 0.6824 0.7446 0.0324
Ag ×4 at 0.7870 0.4307 0.4882
Ag ×4 at 0.5177 0.9844 0.8660
Ag ×4 at 0.1600 0.3746 0.2609
Ag ×4 at 0.9990 0.8889 0.0797
Ag ×4 at 0.0632 0.1116 0.5021
Ag ×4 at 0.7706 0.1927 0.8405
Te ×4 at 0.9353 0.2684 0.5410
Te ×4 at 0.0258 0.2734 0.2857
Te ×4 at 0.4452 0.2786 0.0406
Te ×4 at 0.5332 0.2309 0.2792
Te ×4 at 0.1765 0.2200 0.9345
Te ×4 at 0.7925 0.2317 0.2015
Te ×4 at 0.7122 0.7693 0.2967
Te ×4 at 0.3157 0.8086 0.5528
Cl ×4 at 0.8702 0.0243 0.3733
Cl ×4 at 0.3797 0.0072 0.3762
Cl ×4 at 0.8757 0.9754 0.8782
Cl ×4 at 0.3776 0.4759 0.3741
Volume 177.2 Å³ per formula unit, formation energy -2.02 eV per formula unit

### Sr2VAs2O9
Space group Cc (No. 9), 56 atoms in the conventional cell
Cell: a = 7.466 Å, b = 16.219 Å, c = 6.853 Å, β = 119.99 °
Sr ×4 at 0.9977 0.0432 0.7490
Sr ×4 at 0.5000 0.1243 0.7464
V ×4 at 0.2187 0.2443 0.9690
As ×4 at 0.9997 0.4224 0.7492
As ×4 at 0.4995 0.3372 0.7505
O ×4 at 0.8687 0.3616 0.5178
O ×4 at 0.1377 0.3606 0.9784
O ×4 at 0.0010 0.2114 0.7592
O ×4 at 0.1695 0.4815 0.7267
O ×4 at 0.8266 0.4787 0.7737
O ×4 at 0.1707 0.2261 0.2300
O ×4 at 0.8335 0.2299 0.2664
O ×4 at 0.8859 0.1019 0.0237
O ×4 at 0.1101 0.1031 0.4798
Volume 179.7 Å³ per formula unit, formation energy -34.54 eV per formula unit

### CsI2Br
Space group Pnma (No. 62), 16 atoms in the conventional cell
Cell: a = 10.756 Å, b = 6.452 Å, c = 9.572 Å
Cs ×4 at 0.1635 0.7500 0.4530
I ×4 at 0.6254 0.7500 0.5467
I ×4 at 0.4256 0.7500 0.7338
Br ×4 at 0.8367 0.7500 0.3633
Volume 166.1 Å³ per formula unit, formation energy -4.22 eV per formula unit

### NaCuN
Space group P-6m2 (No. 187), 3 atoms in the conventional cell
Cell: a = 3.295 Å, c = 4.123 Å
Na ×1 at 0.0000 0.0000 0.5000
Cu ×1 at 0.6667 0.3333 0.0000
N ×1 at 0.3333 0.6667 0.0000
Volume 38.8 Å³ per formula unit, formation energy 1.04 eV per formula unit

### C2H8NO4P
Space group P2_1/c (No. 14), 64 atoms in the conventional cell
Cell: a = 9.018 Å, b = 7.725 Å, c = 8.718 Å, β = 102.45 °
P ×4 at 0.2653 0.4747 0.3812
H ×4 at 0.0524 0.9935 0.2408
H ×4 at 0.4039 0.1379 0.3489
H ×4 at 0.6773 0.3761 0.0272
H ×4 at 0.7831 0.4487 0.3139
H ×4 at 0.1307 0.7953 0.2716
H ×4 at 0.4996 0.0115 0.8539
H ×4 at 0.1620 0.9851 0.5076
H ×4 at 0.6188 0.8205 0.4562
C ×4 at 0.2406 0.5226 0.9290
C ×4 at 0.3222 0.1468 0.4246
N ×4 at 0.1542 0.9267 0.2709
O ×4 at 0.1298 0.9245 0.8007
O ×4 at 0.7878 0.7770 0.1360
O ×4 at 0.3947 0.4917 0.2865
O ×4 at 0.6696 0.0145 0.9486
Volume 148.3 Å³ per formula unit, formation energy -15.11 eV per formula unit